# Crystal structures (computed, ±0.03 eV per atom)

### CsIO3
Space group Pmn2_1 (No. 31), 10 atoms in the conventional cell
Cell: a = 6.549 Å, b = 4.612 Å, c = 6.531 Å
Cs ×2 at 0.0000 0.5049 0.4860; neighbours 12 O at 3.18–3.42 Å
I ×2 at 0.0000 0.0211 0.0028; neighbours 3 O at 1.81 Å
O ×2 at 0.5000 0.5904 0.4679; neighbours 1 I at 1.81 Å, 4 Cs at 3.18–3.41 Å
O ×4 at 0.2884 0.0157 0.6782; neighbours 1 I at 1.81 Å, 4 Cs at 3.20–3.42 Å
Volume 98.6 Å³ per formula unit, formation energy -5.45 eV per formula unit

### RbReSO3
Space group P2_1/c (No. 14), 24 atoms in the conventional cell
Cell: a = 9.020 Å, b = 7.681 Å, c = 8.063 Å, β = 116.49 °
Rb ×4 at 0.1926 0.3548 0.9729; neighbours 8 O at 2.86–3.54 Å, 3 S at 3.54–3.60 Å
Re ×4 at 0.7731 0.3638 0.5059; neighbours 3 O at 1.73 Å, 1 S at 2.14 Å
S ×4 at 0.5437 0.2768 0.8832; neighbours 1 Re at 2.14 Å, 3 Rb at 3.54–3.60 Å
O ×4 at 0.7819 0.4908 0.6869; neighbours 1 Re at 1.73 Å, 3 Rb at 2.90–3.54 Å
O ×4 at 0.9350 0.2847 0.0897; neighbours 1 Re at 1.73 Å, 3 Rb at 2.92–3.11 Å
O ×4 at 0.2092 0.5007 0.6556; neighbours 1 Re at 1.73 Å, 2 Rb at 2.86–3.07 Å
Volume 125.0 Å³ per formula unit, formation energy -9.36 eV per formula unit